Crystal structures (computed, machine-learned potential, ±5 kJ/mol per atom)

### MgCo3NiO8
Space group C2/m (No. 12), 26 atoms in the conventional cell
Cell: a = 9.517 Å, b = 5.666 Å, c = 5.538 Å, β = 123.69 °
Mg ×2 at 0.0000 0.0000 0.5000; neighbours 6 O at 2.06 Å
Co ×2 at 0.0000 0.5000 0.0000; neighbours 6 O at 1.91 Å
Co ×4 at 0.2500 0.2500 0.0000; neighbours 6 O at 1.88 Å
Ni ×2 at 0.0000 0.5000 0.5000; neighbours 6 O at 1.87–1.90 Å
O ×8 at 0.0130 0.7260 0.7575; neighbours 1 Ni at 1.87 Å, 2 Co at 1.88–1.91 Å, 1 Mg at 2.06 Å
O ×4 at 0.2380 0.5000 0.7657; neighbours 2 Co at 1.88 Å, 1 Ni at 1.90 Å
O ×4 at 0.7594 0.5000 0.7859; neighbours 3 Co at 1.88–1.91 Å, 1 Mg at 2.07 Å
Volume 124.2 Å³ per formula unit, formation energy -1721 kJ/mol

### SCl2O
Space group P2_1/c (No. 14), 16 atoms in the conventional cell
Cell: a = 8.727 Å, b = 5.716 Å, c = 7.464 Å, β = 100.64 °
S ×4 at 0.6638 0.9402 0.2534; neighbours 1 O at 1.44 Å, 2 Cl at 2.07 Å
Cl ×4 at 0.8757 0.7910 0.2320; neighbours 1 S at 2.07 Å
Cl ×4 at 0.7565 0.2269 0.4076; neighbours 1 S at 2.08 Å
O ×4 at 0.5920 0.7922 0.3705; neighbours 1 S at 1.44 Å
Volume 91.5 Å³ per formula unit, formation energy -255 kJ/mol

### FeRuN6F6
Space group P1 (No. 1), 56 atoms in the conventional cell
Cell: a = 8.690 Å, b = 9.164 Å, c = 10.665 Å, α = 85.95 °, β = 84.17 °, γ = 86.61 °
Fe ×1 at 0.3990 0.3762 0.7307; neighbours 5 N at 1.68–2.08 Å, 1 F at 2.08 Å
Fe ×1 at 0.4942 0.1038 0.8712; neighbours 3 N at 1.91–2.22 Å, 2 F at 1.91–2.09 Å
Fe ×1 at 0.1821 0.2712 0.9809; neighbours 5 F at 1.78–2.07 Å, 1 N at 2.16 Å
Fe ×1 at 0.8253 0.1385 0.3907; neighbours 4 N at 1.72–1.82 Å, 1 F at 1.98 Å
Ru ×1 at 0.0968 0.0280 0.2008; neighbours 3 N at 1.61–1.99 Å, 3 F at 2.01–2.28 Å
Ru ×1 at 0.9707 0.4744 0.3031; neighbours 3 N at 1.76–1.80 Å, 1 F at 1.88 Å
Ru ×1 at 0.5169 0.0250 0.5590; neighbours 6 N at 1.81–2.28 Å
Ru ×1 at 0.4941 0.5284 0.9960; neighbours 4 N at 1.63–2.05 Å
N ×1 at 0.4486 0.2574 0.5903; neighbours 1 F at 1.37 Å, 1 Fe at 1.91 Å, 1 Ru at 2.22 Å
N ×1 at 0.5987 0.8420 0.5225; neighbours 1 F at 1.37 Å, 1 Ru at 1.83 Å
N ×1 at 0.5644 0.2865 0.7976; neighbours 1 F at 1.36 Å, 2 Fe at 1.80–1.91 Å
N ×1 at 0.9880 0.7534 0.7057; neighbours 1 N at 1.22 Å, 1 F at 1.39 Å
N ×1 at 0.1849 0.4288 0.6642; neighbours 1 N at 1.10 Å, 1 Fe at 2.08 Å
N ×1 at 0.4123 0.6820 0.0857; neighbours 1 F at 1.37 Å, 1 Ru at 1.83 Å
N ×1 at 0.2700 0.9778 0.2321; neighbours 1 Ru at 1.61 Å
N ×1 at 0.8427 0.6031 0.3868; neighbours 1 F at 1.35 Å, 1 Ru at 1.79 Å
N ×1 at 0.1064 0.8144 0.7158; neighbours 1 N at 1.22 Å, 1 F at 1.37 Å
N ×1 at 0.3308 0.0070 0.5016; neighbours 1 F at 1.39 Å, 1 Ru at 1.81 Å
N ×1 at 0.9068 0.3119 0.3835; neighbours 1 Ru at 1.76 Å, 1 Fe at 1.77 Å
N ×1 at 0.7639 0.0990 0.5470; neighbours 1 F at 1.36 Å, 1 Fe at 1.72 Å, 1 Ru at 2.28 Å
N ×1 at 0.6981 0.0165 0.9679; neighbours 1 N at 1.10 Å, 1 Fe at 2.22 Å
N ×1 at 0.0184 0.8329 0.1912; neighbours 1 F at 1.36 Å, 1 Ru at 1.96 Å
N ×1 at 0.6429 0.5693 0.8959; neighbours 1 Ru at 1.63 Å
N ×1 at 0.3239 0.4483 0.9043; neighbours 1 F at 1.44 Å, 2 Fe at 2.04–2.16 Å, 1 Ru at 2.05 Å
N ×1 at 0.4943 0.5235 0.6697; neighbours 1 F at 1.37 Å, 1 Fe at 1.68 Å
N ×1 at 0.5632 0.3803 0.1066; neighbours 1 F at 1.38 Å, 1 Ru at 1.85 Å
N ×1 at 0.0016 0.0212 0.3790; neighbours 1 F at 1.35 Å, 1 Fe at 1.82 Å, 1 Ru at 1.99 Å
N ×1 at 0.7965 0.9615 0.0116; neighbours 1 N at 1.10 Å
N ×1 at 0.6287 0.1057 0.3790; neighbours 1 F at 1.35 Å, 1 Fe at 1.77 Å, 1 Ru at 2.16 Å
N ×1 at 0.5014 0.9770 0.7363; neighbours 1 F at 1.41 Å, 1 Ru at 1.90 Å, 1 Fe at 1.91 Å
N ×1 at 0.0731 0.4398 0.6244; neighbours 1 N at 1.10 Å
N ×1 at 0.9094 0.5076 0.1468; neighbours 1 F at 1.37 Å, 1 Ru at 1.80 Å
F ×1 at 0.0961 0.7736 0.0880; neighbours 1 N at 1.36 Å
F ×1 at 0.3842 0.1583 0.0262; neighbours 2 Fe at 1.91–2.07 Å
F ×1 at 0.7763 0.5569 0.5016; neighbours 1 N at 1.35 Å
F ×1 at 0.8696 0.0788 0.6326; neighbours 1 N at 1.36 Å
F ×1 at 0.1048 0.0703 0.0133; neighbours 1 Fe at 1.99 Å, 1 Ru at 2.01 Å
F ×1 at 0.1752 0.5227 0.3184; neighbours 1 Ru at 1.88 Å
F ×1 at 0.2119 0.0984 0.5553; neighbours 1 N at 1.39 Å
F ×1 at 0.0255 0.8996 0.4557; neighbours 1 N at 1.35 Å
F ×1 at 0.2208 0.5749 0.8828; neighbours 1 N at 1.44 Å
F ×1 at 0.4440 0.3747 0.2029; neighbours 1 N at 1.38 Å
F ×1 at 0.1336 0.2721 0.1627; neighbours 1 Fe at 1.94 Å, 1 Ru at 2.28 Å
F ×1 at 0.4057 0.6132 0.5937; neighbours 1 N at 1.37 Å
F ×1 at 0.8009 0.6197 0.1280; neighbours 1 N at 1.37 Å
F ×1 at 0.0152 0.3499 0.9135; neighbours 1 Fe at 1.78 Å
F ×1 at 0.4554 0.8356 0.7803; neighbours 1 N at 1.41 Å
F ×1 at 0.5694 0.1010 0.2678; neighbours 1 N at 1.35 Å
F ×1 at 0.2838 0.1967 0.8163; neighbours 3 Fe at 2.03–2.09 Å
F ×1 at 0.8628 0.7970 0.7880; neighbours 1 N at 1.39 Å
F ×1 at 0.4625 0.8198 0.0556; neighbours 1 N at 1.37 Å
F ×1 at 0.7091 0.3104 0.7410; neighbours 1 N at 1.36 Å
F ×1 at 0.8698 0.1315 0.2056; neighbours 1 Fe at 1.98 Å, 1 Ru at 2.14 Å
F ×1 at 0.0933 0.9144 0.8071; neighbours 1 N at 1.37 Å
F ×1 at 0.5638 0.8053 0.4067; neighbours 1 N at 1.37 Å
F ×1 at 0.4184 0.3326 0.4789; neighbours 1 N at 1.37 Å
Volume 210.4 Å³ per formula unit, formation energy 133 kJ/mol

### HfMo
Space group Cmmm (No. 65), 4 atoms in the conventional cell
Cell: a = 3.327 Å, b = 4.870 Å, c = 4.461 Å
Hf ×2 at 0.5000 0.5000 0.5000; neighbours 8 Mo at 2.78–3.30 Å, 6 Hf at 2.95–3.33 Å
Mo ×2 at 0.5000 0.0000 0.0000; neighbours 8 Hf at 2.78–3.30 Å, 6 Mo at 2.95–3.33 Å
Volume 36.1 Å³ per formula unit, formation energy 23 kJ/mol